# Crystal structures (computed, ±0.03 eV per atom)

### Li3FeSi6O15
Space group Pnma (No. 62), 100 atoms in the conventional cell
Cell: a = 14.740 Å, b = 7.879 Å, c = 9.717 Å
Li ×4 at 0.4036 0.2500 0.0791
Li ×8 at 0.2574 0.4928 0.5069
Fe ×4 at 0.2424 0.2500 0.2633
Si ×4 at 0.1000 0.7500 0.0302
Si ×4 at 0.9012 0.7500 0.0187
Si ×8 at 0.3953 0.9387 0.2134
Si ×8 at 0.5980 0.5589 0.2014
O ×4 at 0.9976 0.2500 0.0451
O ×4 at 0.1778 0.2500 0.0896
O ×4 at 0.8150 0.2500 0.0678
O ×8 at 0.1073 0.9124 0.1338
O ×8 at 0.8895 0.9145 0.1205
O ×4 at 0.3815 0.7500 0.1478
O ×4 at 0.6036 0.7500 0.1287
O ×8 at 0.3247 0.4256 0.1579
O ×8 at 0.6755 0.4397 0.1457
O ×8 at 0.4957 0.0104 0.1699
Volume 282.1 Å³ per formula unit, formation energy -72.25 eV per formula unit

### LiFeSiO4
Space group Pbca (No. 61), 56 atoms in the conventional cell
Cell: a = 5.683 Å, b = 7.371 Å, c = 15.939 Å
Li ×8 at 0.5650 0.7701 0.7742
Fe ×8 at 0.9027 0.6800 0.0324
Si ×8 at 0.4014 0.5403 0.1142
O ×8 at 0.3434 0.4836 0.5574
O ×8 at 0.8533 0.6263 0.2974
O ×8 at 0.9669 0.6550 0.6201
O ×8 at 0.5637 0.6728 0.0519
Volume 83.4 Å³ per formula unit, formation energy -16.91 eV per formula unit

### Li2Fe3Si3O10
Space group C2/c (No. 15), 72 atoms in the conventional cell
Cell: a = 15.611 Å, b = 4.756 Å, c = 10.344 Å, β = 93.09 °
Li ×8 at 0.9412 0.2033 0.5234
Fe ×8 at 0.8478 0.2227 0.7924
Fe ×4 at 0.7500 0.2500 0.5000
Si ×8 at 0.8441 0.6849 0.5992
Si ×4 at 0.5000 0.3052 0.7500
O ×8 at 0.9574 0.9925 0.8594
O ×8 at 0.9308 0.5767 0.6837
O ×8 at 0.8441 0.0232 0.6022
O ×8 at 0.8510 0.4591 0.9588
O ×8 at 0.7656 0.5293 0.6670
Volume 191.7 Å³ per formula unit, formation energy -44.74 eV per formula unit

### Li2Fe2Si2O9
Space group Pna2_1 (No. 33), 60 atoms in the conventional cell
Cell: a = 13.628 Å, b = 4.979 Å, c = 8.443 Å
Li ×4 at 0.6518 0.8947 0.4694
Li ×4 at 0.6523 0.4004 0.0336
Fe ×4 at 0.6727 0.8968 0.8457
Fe ×4 at 0.6697 0.4025 0.6524
Si ×4 at 0.5345 0.4335 0.3386
Si ×4 at 0.5348 0.9358 0.1578
O ×4 at 0.5719 0.6298 0.1946
O ×4 at 0.5744 0.1299 0.3012
O ×4 at 0.5818 0.0454 0.9969
O ×4 at 0.5819 0.5476 0.4964
O ×4 at 0.5852 0.5737 0.8362
O ×4 at 0.5850 0.0628 0.6654
O ×4 at 0.7345 0.7434 0.6833
O ×4 at 0.7333 0.2003 0.8352
O ×4 at 0.7576 0.2415 0.4933
Volume 143.2 Å³ per formula unit, formation energy -33.78 eV per formula unit

### Li2Fe2Si2O9
Space group P2_1/c (No. 14), 60 atoms in the conventional cell
Cell: a = 4.978 Å, b = 13.619 Å, c = 9.785 Å, β = 120.27 °
Li ×4 at 0.6845 0.3455 0.5342
Li ×4 at 0.6153 0.3504 0.9697
Fe ×4 at 0.3059 0.3310 0.1527
Fe ×4 at 0.9934 0.3267 0.3462
Si ×4 at 0.3387 0.4652 0.6547
Si ×4 at 0.0213 0.4656 0.8355
O ×4 at 0.6785 0.4282 0.7990
O ×4 at 0.0735 0.4255 0.6927
O ×4 at 0.2894 0.4194 0.9953
O ×4 at 0.2948 0.4169 0.4961
O ×4 at 0.9820 0.4145 0.1692
O ×4 at 0.6628 0.4150 0.3397
O ×4 at 0.2844 0.2656 0.3344
O ×4 at 0.6753 0.2659 0.1831
O ×4 at 0.9845 0.2563 0.4930
Volume 143.2 Å³ per formula unit, formation energy -33.79 eV per formula unit

### Li3Fe2Si2O8
Space group P2_1 (No. 4), 30 atoms in the conventional cell
Cell: a = 5.034 Å, b = 10.490 Å, c = 6.395 Å, β = 90.07 °
Li ×2 at 0.5672 0.8408 0.7430
Li ×2 at 0.0678 0.6556 0.2477
Li ×2 at 0.0446 0.4272 0.0110
Fe ×2 at 0.0797 0.6627 0.7331
Fe ×2 at 0.5612 0.8327 0.2547
Si ×2 at 0.9361 0.4124 0.4931
Si ×2 at 0.4311 0.0923 0.0166
O ×2 at 0.0632 0.3412 0.7041
O ×2 at 0.9584 0.8450 0.7209
O ×2 at 0.3833 0.8866 0.4904
O ×2 at 0.9909 0.0600 0.5099
O ×2 at 0.5339 0.1678 0.2195
O ×2 at 0.4521 0.6677 0.1883
O ×2 at 0.4590 0.4433 0.9857
O ×2 at 0.8923 0.5914 0.9915
Volume 168.8 Å³ per formula unit, formation energy -37.07 eV per formula unit

* * *

# Crystal structure (±0.03 eV/atom)

Li2FeSi2O6
Space group P2_1 (No. 4), 22 atoms in the conventional cell
Cell: a = 5.324 Å, b = 4.657 Å, c = 9.680 Å, β = 94.61 °
Li ×2; neighbours 4 O at 1.87–2.09 Å
Li ×2; neighbours 4 O at 1.96–2.12 Å
Fe ×2; neighbours 4 O at 1.88–2.27 Å
Si ×2; neighbours 4 O at 1.57–1.69 Å
Si ×2; neighbours 4 O at 1.59–1.66 Å
O ×2; neighbours 1 Si at 1.57 Å, 1 Fe at 1.88 Å
O ×2; neighbours 1 Si at 1.59 Å, 1 Li at 1.87 Å, 1 Fe at 2.01 Å
O ×2; neighbours 2 Si at 1.65 Å, 1 Fe at 2.27 Å
O ×2; neighbours 2 Si at 1.66–1.69 Å, 2 Li at 2.09–2.12 Å
O ×2; neighbours 1 Si at 1.61 Å, 2 Li at 1.96–2.00 Å, 1 Fe at 2.05 Å
O ×2; neighbours 1 Si at 1.59 Å, 3 Li at 1.90–1.96 Å
Volume 119.6 Å³ per formula unit, formation energy -2.647 eV/atom